# Relaxed crystal structure (computed, ±0.05 eV per atom)

### Nd2RuZn
Space group Fm-3m (No. 225), 16 atoms in the conventional cell
Cell: a = 7.076 Å
Nd ×8; neighbours 4 Ru at 3.06 Å, 4 Zn at 3.06 Å, 18 Nd at 3.54–5.00 Å
Zn ×4; neighbours 8 Nd at 3.06 Å
Ru ×4; neighbours 8 Nd at 3.06 Å
Volume 88.6 Å³ per formula unit, formation energy −1.05 eV per formula unit
Same arrangement of atoms: La2RuAu